Isostructural GTe, G = Ni, Pd and Pt, P6_3/mmc (No. 194) (calculated, machine-learned potential, ±0.7 kcal/mol per atom)

compound  a (Å)  c (Å)  energy of formation (kcal/mol)
NiTe      3.986  5.305  -13
PdTe      4.143  5.650  -18
PtTe      4.196  5.571  -7

* * *

Isostructural LTe2, L = Fe, Ru and Os, Pa-3 (No. 205) (±0.03 eV/atom)

compound  a (Å)  volume per formula unit (Å³)  L–Te distance (Å)  formation energy from the elements (eV/atom)
FeTe2     6.236  60.6                          2.58               −0.214
RuTe2     6.375  64.8                          2.64               −0.436
OsTe2     6.387  65.1                          2.64               −0.171

* * *

Isostructural ZTe, Z = Pr, Sm, Eu, Ho and Er, Fm-3m (No. 225)

compound  a (Å)  energy of formation (eV/atom)
PrTe      6.276  -1.697
SmTe      6.546  -1.892
EuTe      6.556  -2.001
HoTe      6.083  -1.536
ErTe      6.046  -1.506

* * *

Ternary tellurides from Nd2Te3 and tellurides of the alkali metals (±3 kcal/mol)

| element | reaction | energy per formula unit of product (kcal/mol) |
| --- | --- | --- |
| K | K2Te + Nd2Te3 ⟶ 2 KNdTe2 | -11 |
| Rb | Rb2Te + Nd2Te3 ⟶ 2 RbNdTe2 | -11 |
| Cs | Cs2Te + Nd2Te3 ⟶ 2 CsNdTe2 | -11 |